Crystal structures (computed, ±0.04 eV/atom)

ThS2O16
Space group P2_1/c (No. 14), 76 atoms in the conventional cell
Cell: a = 6.072 Å, b = 13.536 Å, c = 15.211 Å, β = 111.61 °
Th ×4 at 0.6827 0.6183 0.2710; neighbours 10 O at 2.23–2.94 Å, 1 S at 2.95 Å
S ×4 at 0.8242 0.7549 0.4332; neighbours 4 O at 1.42–1.55 Å, 1 Th at 2.95 Å
S ×4 at 0.1669 0.6018 0.2535; neighbours 4 O at 1.48 Å
O ×4 at 0.2424 0.9715 0.5339; neighbours 1 O at 1.20 Å
O ×4 at 0.2658 0.9392 0.0363; neighbours 1 O at 1.20 Å
O ×4 at 0.7575 0.6436 0.4247; neighbours 1 S at 1.55 Å, 1 Th at 2.24 Å
O ×4 at 0.7144 0.4172 0.2098; neighbours 1 O at 1.20 Å, 1 Th at 2.91 Å
O ×4 at 0.6529 0.8109 0.4553; neighbours 1 S at 1.42 Å
O ×4 at 0.7905 0.7703 0.3278; neighbours 1 S at 1.55 Å, 1 Th at 2.23 Å
O ×4 at 0.1090 0.5921 0.3392; neighbours 1 S at 1.48 Å, 1 Th at 2.43 Å
O ×4 at 0.8001 0.3859 0.1555; neighbours 1 O at 1.20 Å
O ×4 at 0.3235 0.5204 0.2474; neighbours 1 S at 1.48 Å, 1 Th at 2.46 Å
O ×4 at 0.3037 0.6921 0.2538; neighbours 1 S at 1.48 Å, 1 Th at 2.43 Å
O ×4 at 0.5927 0.7694 0.1307; neighbours 1 O at 1.20 Å, 1 Th at 2.86 Å
O ×4 at 0.7396 0.8282 0.1288; neighbours 1 O at 1.20 Å
O ×4 at 0.9337 0.6035 0.1753; neighbours 1 S at 1.48 Å, 1 Th at 2.47 Å
O ×4 at 0.7798 0.4422 0.3931; neighbours 1 O at 1.20 Å, 1 Th at 2.94 Å
O ×4 at 0.4270 0.5706 0.0735; neighbours 1 O at 1.20 Å, 1 Th at 2.90 Å
O ×4 at 0.0669 0.7669 0.4923; neighbours 1 S at 1.42 Å
Volume 290.6 Å³ per formula unit, formation energy −1.207 eV/atom

---

TiS2O8
Space group R3 (No. 146), 99 atoms in the conventional cell
Cell: a = 8.244 Å, c = 21.914 Å
Ti ×3 at 0.6667 0.3333 0.9761; neighbours 6 O at 1.93 Å
Ti ×3 at 0.6667 0.3333 0.6898; neighbours 6 O at 1.90–1.92 Å
Ti ×3 at 0.3333 0.6667 0.8131; neighbours 6 O at 1.93 Å
S ×9 at 0.3416 0.9509 0.9169; neighbours 4 O at 1.40–1.50 Å
S ×9 at 0.7164 0.0042 0.7518; neighbours 4 O at 1.41–1.50 Å
O ×9 at 0.0203 0.8183 0.6939; neighbours 1 S at 1.50 Å, 1 Ti at 1.94 Å
O ×9 at 0.1528 0.9032 0.9125; neighbours 1 S at 1.40 Å
O ×9 at 0.4104 0.8860 0.8641; neighbours 1 S at 1.50 Å, 1 Ti at 1.94 Å
O ×9 at 0.4763 0.1558 0.9215; neighbours 1 S at 1.49 Å, 1 Ti at 1.93 Å
O ×9 at 0.5541 0.8132 0.7642; neighbours 1 S at 1.50 Å, 1 Ti at 1.93 Å
O ×9 at 0.8466 0.0827 0.7997; neighbours 1 S at 1.41 Å
O ×9 at 0.6279 0.1197 0.7368; neighbours 1 S at 1.50 Å, 1 Ti at 1.92 Å
O ×9 at 0.1265 0.5100 0.9725; neighbours 1 S at 1.49 Å, 1 Ti at 1.90 Å
Volume 143.3 Å³ per formula unit, formation energy −1.900 eV/atom

---

TiS2O8
Space group Pbca (No. 61), 88 atoms in the conventional cell
Cell: a = 8.952 Å, b = 12.862 Å, c = 9.127 Å
Ti ×8 at 0.3892 0.8728 0.8525; neighbours 6 O at 1.89–1.97 Å
S ×8 at 0.4384 0.2843 0.9298; neighbours 4 O at 1.41–1.50 Å
S ×8 at 0.8179 0.5185 0.8437; neighbours 4 O at 1.41–1.51 Å
O ×8 at 0.8068 0.5274 0.0059; neighbours 1 S at 1.49 Å, 1 Ti at 1.97 Å
O ×8 at 0.5140 0.6301 0.9858; neighbours 1 S at 1.41 Å
O ×8 at 0.0204 0.6812 0.9930; neighbours 1 S at 1.49 Å, 1 Ti at 1.96 Å
O ×8 at 0.2725 0.2798 0.9083; neighbours 1 S at 1.50 Å, 1 Ti at 1.95 Å
O ×8 at 0.7746 0.9244 0.8057; neighbours 1 S at 1.51 Å, 1 Ti at 1.89 Å
O ×8 at 0.5267 0.9860 0.8089; neighbours 1 S at 1.49 Å, 1 Ti at 1.95 Å
O ×8 at 0.5049 0.2827 0.7785; neighbours 1 S at 1.50 Å, 1 Ti at 1.92 Å
O ×8 at 0.7741 0.6088 0.7678; neighbours 1 S at 1.41 Å
Volume 131.4 Å³ per formula unit, formation energy −1.909 eV/atom

---

Y2Ti2S2O5
Space group I4/mmm (No. 139), 22 atoms in the conventional cell
Cell: a = 3.757 Å, c = 22.736 Å
Y ×4 at 0.5000 0.5000 0.1666; neighbours 4 O at 2.42 Å, 5 S at 2.80–2.92 Å
Ti ×4 at 0.5000 0.5000 0.4211; neighbours 5 O at 1.79–1.94 Å, 1 S at 2.87 Å
S ×4 at 0.5000 0.5000 0.2950; neighbours 5 Y at 2.80–2.92 Å, 1 Ti at 2.87 Å
O ×2 at 0.5000 0.5000 0.5000; neighbours 2 Ti at 1.79 Å
O ×8 at 0.0000 0.5000 0.4003; neighbours 2 Ti at 1.94 Å, 2 Y at 2.42 Å
Volume 160.5 Å³ per formula unit, formation energy −3.202 eV/atom

---

Crystal structures (±0.9 kcal/mol per atom)

### TlYS2O9
Space group P2_1/c (No. 14), 52 atoms in the conventional cell
Cell: a = 9.786 Å, b = 8.901 Å, c = 10.248 Å, β = 118.39 °
Y ×4 at 0.2527 0.6423 0.5049
Tl ×4 at 0.7548 0.7409 0.7588
S ×4 at 0.0568 0.8579 0.1613
S ×4 at 0.4513 0.8436 0.8516
O ×4 at 0.5364 0.2557 0.5206
O ×4 at 0.0783 0.7682 0.2898
O ×4 at 0.4350 0.7445 0.7308
O ×4 at 0.3121 0.5616 0.3059
O ×4 at 0.2496 0.9467 0.5121
O ×4 at 0.0448 0.7605 0.0391
O ×4 at 0.1923 0.9549 0.1978
O ×4 at 0.9143 0.9462 0.1134
O ×4 at 0.4085 0.4347 0.6041
Volume 196.3 Å³ per formula unit, formation energy -538 kcal/mol

### Tm2S2O
Space group P2_1/c (No. 14), 20 atoms in the conventional cell
Cell: a = 8.133 Å, b = 6.794 Å, c = 6.730 Å, β = 99.78 °
Tm ×4 at 0.1385 0.9455 0.7488
Tm ×4 at 0.5750 0.8560 0.8191
S ×4 at 0.0758 0.2222 0.0311
S ×4 at 0.6804 0.1332 0.5760
O ×4 at 0.3833 0.4126 0.3510
Volume 91.6 Å³ per formula unit, formation energy -339 kcal/mol

### Tm2SO2
Space group P-3m1 (No. 164), 5 atoms in the conventional cell
Cell: a = 3.725 Å, c = 6.499 Å
Tm ×2 at 0.3333 0.6667 0.7821
S ×1 at 0.0000 0.0000 0.5000
O ×2 at 0.3333 0.6667 0.1295
Volume 78.1 Å³ per formula unit, formation energy -407 kcal/mol
Same arrangement of atoms: Gd2SeO2, Th2N2S, Nd2SO2, Li2CaN2

### Tm2S3O12
Space group Pbcn (No. 60), 68 atoms in the conventional cell
Cell: a = 12.560 Å, b = 9.131 Å, c = 9.207 Å
Tm ×8 at 0.6186 0.7504 0.9608
S ×4 at 0.5000 0.0342 0.7500
S ×8 at 0.6468 0.6031 0.6137
O ×8 at 0.5391 0.6573 0.5853
O ×8 at 0.7202 0.6705 0.5096
O ×8 at 0.9437 0.6270 0.6460
O ×8 at 0.6786 0.6407 0.7623
O ×8 at 0.5777 0.9422 0.8257
O ×8 at 0.8504 0.9437 0.5971
Volume 264.0 Å³ per formula unit, formation energy -948 kcal/mol

### Tm2S3O20
Space group P-1 (No. 2), 50 atoms in the conventional cell
Cell: a = 6.142 Å, b = 7.113 Å, c = 18.467 Å, α = 97.77 °, β = 90.20 °, γ = 115.53 °
Tm ×2 at 0.8360 0.6465 0.1105
Tm ×2 at 0.1864 0.3522 0.3896
S ×2 at 0.8006 0.5916 0.4190
S ×2 at 0.2105 0.4074 0.0807
S ×2 at 0.2111 0.9991 0.2505
O ×2 at 0.4016 0.5952 0.2972
O ×2 at 0.8102 0.4025 0.2026
O ×2 at 0.4003 0.7309 0.4560
O ×2 at 0.6704 0.2680 0.0437
O ×2 at 0.9535 0.5108 0.3769
O ×2 at 0.4449 0.4875 0.1229
O ×2 at 0.9082 0.6691 0.4953
O ×2 at 0.2391 0.3300 0.0045
O ×2 at 0.3102 0.9323 0.3085
O ×2 at 0.3777 0.0671 0.1932
O ×2 at 0.7736 0.7539 0.3859
O ×2 at 0.0216 0.2451 0.1137
O ×2 at 0.1500 0.5883 0.0787
O ×2 at 0.5593 0.4111 0.4212
O ×2 at 0.7515 0.0925 0.3973
O ×2 at 0.6604 0.9070 0.1040
O ×2 at 0.1777 0.9697 0.0825
O ×2 at 0.2057 0.0297 0.4185
O ×2 at 0.9766 0.8225 0.2178
O ×2 at 0.1503 0.1743 0.2826
Volume 359.8 Å³ per formula unit, formation energy -427 kcal/mol

### TmU2S3O2
Space group I4/mmm (No. 139), 16 atoms in the conventional cell
Cell: a = 3.803 Å, c = 20.745 Å
Tm ×2 at 0.5000 0.5000 0.5000
U ×4 at 0.5000 0.5000 0.8146
S ×4 at 0.5000 0.5000 0.6280
S ×2 at 0.0000 0.0000 0.5000
O ×4 at 0.5000 0.0000 0.7500
Volume 150.0 Å³ per formula unit, formation energy -514 kcal/mol
Same arrangement of atoms: YU2S3O2, HoU2S3O2, DyU2S3O2, YbU2S3O2